# Relaxed crystal structures (calculated, ±5 kJ/mol per atom)

Sr2AuBi
Space group Fm-3m (No. 225), 16 atoms in the conventional cell
Cell: a = 7.879 Å
Sr ×8; neighbours 4 Au at 3.41 Å, 4 Bi at 3.41 Å, 6 Sr at 3.94 Å
Bi ×4; neighbours 8 Sr at 3.41 Å
Au ×4; neighbours 8 Sr at 3.41 Å
Volume 122.3 Å³ per formula unit, formation energy -344 kJ/mol
Same arrangement of atoms: LiSr2Al, Ho2CuZn, LiPm2Rh, Ba2CdTl

MgZnNi4O8
Space group P1 (No. 1), 14 atoms in the conventional cell
Cell: a = 2.839 Å, b = 7.604 Å, c = 7.768 Å, α = 102.98 °, β = 100.40 °, γ = 100.65 °
Mg ×1; neighbours 6 O at 1.94–2.12 Å
Zn ×1; neighbours 5 O at 2.03–2.29 Å
Ni ×1; neighbours 5 O at 1.84–2.08 Å
Ni ×1; neighbours 6 O at 1.95–2.15 Å
Ni ×1; neighbours 6 O at 1.87–1.95 Å
Ni ×1; neighbours 6 O at 1.86–2.12 Å
O ×1; neighbours 3 Ni at 1.88–1.90 Å, 1 Mg at 1.94 Å
O ×1; neighbours 2 Ni at 1.94 Å, 2 Mg at 2.11 Å
O ×1; neighbours 3 Ni at 1.98–2.05 Å, 2 Mg at 2.09 Å
O ×1; neighbours 3 Ni at 1.87–2.15 Å, 1 Mg at 1.94 Å, 1 Zn at 2.29 Å
O ×1; neighbours 3 Ni at 1.84–1.86 Å
O ×1; neighbours 3 Ni at 1.87–2.13 Å, 2 Zn at 2.03 Å
O ×1; neighbours 2 Zn at 2.05–2.07 Å, 3 Ni at 2.08–2.12 Å
O ×1; neighbours 3 Ni at 1.87–1.95 Å
Volume 156.2 Å³ per formula unit, formation energy -1626 kJ/mol

Ca3H16B6O20
Space group C2/c (No. 15), 180 atoms in the conventional cell
Cell: a = 13.022 Å, b = 9.465 Å, c = 13.365 Å, β = 118.59 °
Ca ×4; neighbours 8 O at 2.32–2.46 Å
Ca ×8; neighbours 9 O at 2.36–3.00 Å
B ×8; neighbours 4 O at 1.45–1.47 Å
B ×8; neighbours 4 O at 1.46–1.50 Å
B ×8; neighbours 4 O at 1.45–1.49 Å
H ×8; neighbours 1 O at 0.97 Å
H ×8; neighbours 1 O at 0.97 Å
H ×8; neighbours 1 O at 0.96 Å
H ×8; neighbours 1 O at 0.98 Å
H ×8; neighbours 1 O at 0.96 Å
H ×8; neighbours 1 O at 0.99 Å
H ×8; neighbours 1 O at 0.98 Å
H ×8; neighbours 1 O at 0.98 Å
O ×8; neighbours 2 B at 1.46 Å, 1 Ca at 2.48 Å
O ×8; neighbours 2 B at 1.47 Å, 2 Ca at 2.40–2.46 Å
O ×8; neighbours 1 H at 0.97 Å, 1 B at 1.48 Å, 1 Ca at 2.43 Å
O ×8; neighbours 1 H at 0.97 Å, 1 B at 1.50 Å, 2 Ca at 2.37–2.74 Å
O ×8; neighbours 2 B at 1.45 Å
O ×8; neighbours 1 H at 0.96 Å, 1 B at 1.47 Å, 2 Ca at 2.46–2.61 Å
O ×8; neighbours 1 H at 0.98 Å, 1 B at 1.47 Å, 1 Ca at 2.36 Å
O ×8; neighbours 1 H at 0.96 Å, 1 B at 1.47 Å, 2 Ca at 2.39–3.00 Å
O ×8; neighbours 2 H at 0.98 Å, 1 Ca at 2.46 Å
O ×8; neighbours 1 H at 0.98 Å, 1 B at 1.49 Å, 1 Ca at 2.32 Å
Volume 361.6 Å³ per formula unit, formation energy -8858 kJ/mol

GdHfF7
Space group P2_1 (No. 4), 18 atoms in the conventional cell
Cell: a = 6.089 Å, b = 5.754 Å, c = 8.245 Å, β = 102.70 °
Gd ×2; neighbours 8 F at 2.20–2.38 Å
Hf ×2; neighbours 6 F at 1.99–2.01 Å
F ×2; neighbours 2 Gd at 2.20–2.24 Å
F ×2; neighbours 1 Hf at 2.00 Å, 1 Gd at 2.28 Å
F ×2; neighbours 1 Hf at 2.01 Å, 1 Gd at 2.32 Å
F ×2; neighbours 1 Hf at 2.00 Å, 1 Gd at 2.36 Å
F ×2; neighbours 1 Hf at 1.99 Å, 1 Gd at 2.34 Å
F ×2; neighbours 1 Hf at 2.00 Å, 1 Gd at 2.38 Å
F ×2; neighbours 1 Hf at 2.00 Å, 1 Gd at 2.32 Å
Volume 140.9 Å³ per formula unit, formation energy -3621 kJ/mol